Relaxed crystal structures (calculated, machine-learned potential, ±0.03 eV/atom)

LiCrPO4
Space group P2_1/c (No. 14), 28 atoms in the conventional cell
Cell: a = 5.063 Å, b = 9.490 Å, c = 8.499 Å, β = 125.46 °
Li ×4 at 0.7177 0.1803 0.0225
Cr ×4 at 0.7432 0.6126 0.9798
P ×4 at 0.4129 0.4071 0.7295
O ×4 at 0.4004 0.3147 0.5792
O ×4 at 0.4313 0.9362 0.1930
O ×4 at 0.7307 0.1133 0.4395
O ×4 at 0.8708 0.6274 0.2582
Volume 83.2 Å³ per formula unit, formation energy -2.417 eV/atom

Li2CrP4O13
Space group P-1 (No. 2), 40 atoms in the conventional cell
Cell: a = 4.868 Å, b = 7.730 Å, c = 12.618 Å, α = 102.37 °, β = 93.75 °, γ = 97.15 °
Li ×2 at 0.4925 0.7365 0.9965
Li ×2 at 0.8755 0.3257 0.4643
Cr ×2 at 0.5327 0.0251 0.2453
P ×2 at 0.0302 0.8773 0.3553
P ×2 at 0.6560 0.6276 0.1961
P ×2 at 0.3459 0.4117 0.3273
P ×2 at 0.0421 0.1680 0.1307
O ×2 at 0.2124 0.0282 0.1649
O ×2 at 0.9570 0.7105 0.2507
O ×2 at 0.6571 0.4701 0.1086
O ×2 at 0.1123 0.3393 0.2305
O ×2 at 0.6646 0.0551 0.6480
O ×2 at 0.2669 0.8930 0.8679
O ×2 at 0.5044 0.5834 0.2975
O ×2 at 0.9619 0.8147 0.4532
O ×2 at 0.8755 0.7863 0.9709
O ×2 at 0.4768 0.2210 0.8369
O ×2 at 0.1417 0.9787 0.6736
O ×2 at 0.5467 0.2762 0.3273
O ×2 at 0.7870 0.5307 0.5719
Volume 229.0 Å³ per formula unit, formation energy -2.408 eV/atom

Li3Cr2P3O12
Space group R-3 (No. 148), 120 atoms in the conventional cell
Cell: a = 8.247 Å, c = 22.102 Å
Li ×18 at 0.3840 0.0212 0.2849
Cr ×6 at 0.0000 0.0000 0.1436
Cr ×6 at 0.3333 0.6667 0.0158
P ×18 at 0.7111 0.9991 0.2495
O ×18 at 0.1651 0.9549 0.0876
O ×18 at 0.8571 0.0911 0.3022
O ×18 at 0.2003 0.7636 0.2681
O ×18 at 0.0012 0.8061 0.1918
Volume 217.0 Å³ per formula unit, formation energy -2.577 eV/atom
Same arrangement of atoms: Li3Fe2P3O12, Li3Co2P3O12, Li3Mo2P3O12, Li3W2P3O12

LiCr2P3O12
Space group C2/c (No. 15), 72 atoms in the conventional cell
Cell: a = 14.403 Å, b = 8.405 Å, c = 8.235 Å, β = 124.76 °
Li ×4 at 0.2500 0.2500 0.0000
Cr ×8 at 0.1109 0.7480 0.0807
P ×4 at 0.0000 0.0373 0.7500
P ×8 at 0.1455 0.3951 0.2510
O ×8 at 0.1586 0.4243 0.7660
O ×8 at 0.5689 0.5614 0.4359
O ×8 at 0.9685 0.6574 0.9275
O ×8 at 0.0863 0.1484 0.7536
O ×8 at 0.1615 0.3471 0.4461
O ×8 at 0.7655 0.3180 0.2685
Volume 204.8 Å³ per formula unit, formation energy -2.312 eV/atom